Crystal structure (computed, from a machine-learned potential, ±0.05 eV/atom)

Ni3B
Space group Pnma (No. 62), 16 atoms in the conventional cell
Cell: a = 5.156 Å, b = 6.607 Å, c = 4.355 Å
Ni ×8 at 0.3200 0.4381 0.6556; neighbours 3 B at 2.02–2.29 Å, 11 Ni at 2.44–2.71 Å
Ni ×4 at 0.5276 0.7500 0.8679; neighbours 3 B at 2.02–2.59 Å, 12 Ni at 2.50–2.77 Å
B ×4 at 0.6175 0.2500 0.5628; neighbours 9 Ni at 2.02–2.59 Å
Volume 37.1 Å³ per formula unit, formation energy -0.250 eV/atom